## Relaxed crystal structures (computed, from a machine-learned potential, ±1.2 kcal/mol per atom)

### NaAg2
Space group Fd-3m (No. 227), 24 atoms in the conventional cell, origin choice 2
Cell: a = 7.893 Å
Na ×8 at 0.1250 0.6250 0.6250
Ag ×16 at 0.2500 0.0000 0.7500
Volume 61.5 Å³ per formula unit, formation energy −1 kcal/mol

### NaMg6Cr
Space group Amm2 (No. 38), 16 atoms in the conventional cell
Cell: a = 5.130 Å, b = 6.402 Å, c = 11.002 Å
Na ×2 at 0.5000 0.5000 0.3343
Mg ×4 at 0.5000 0.7411 0.0883
Mg ×2 at 0.5000 0.5000 0.8350
Mg ×4 at 0.0000 0.7467 0.9164
Mg ×2 at 0.0000 0.5000 0.6643
Cr ×2 at 0.0000 0.5000 0.1572
Volume 180.7 Å³ per formula unit, formation energy 37 kcal/mol